Polymorphs of Mg14MoB (computed, ±10 kJ/mol)

a) P-6m2, 320.1 Å³ per formula unit, relative energy 157.6 kJ/mol; a = 6.171 Å, c = 9.709 Å
   Mg: 10 to 12 Mg at 2.89–3.28 Å, 0 to 2 Mo at 3.00–3.09 Å
   Mo: 12 Mg at 3.00–3.09 Å
b) P1, 341.5 Å³ per formula unit, relative energy 0.0 kJ/mol; a = 5.796 Å, b = 6.006 Å, c = 9.991 Å, α = 91.6 °, β = 92.2 °, γ = 100.4 °
   Mg: 8 to 12 Mg at 2.87–3.48 Å, 0 to 2 Mo at 2.82–3.51 Å, 0 to 1 B at 2.29–2.46 Å
   B: 1 Mo at 2.01 Å, 5 Mg at 2.29–2.46 Å
   Mo: 1 B at 2.01 Å, 12 Mg at 2.82–3.51 Å